Crystal structures (calculated, ±3 kJ/mol per atom)

### SrCaTbBiO6
Space group P1 (No. 1), 40 atoms in the conventional cell
Cell: a = 8.286 Å, b = 8.299 Å, c = 8.357 Å, α = 90.27 °, β = 90.10 °, γ = 90.18 °
Sr ×1 at 0.5189 0.0003 0.4996
Sr ×1 at 0.9868 0.4991 0.5056
Sr ×1 at 0.4807 0.5008 0.9836
Sr ×1 at 0.9763 0.5025 0.9929
Ca ×1 at 0.5165 0.0021 0.0064
Ca ×1 at 0.0250 0.0006 0.4617
Ca ×1 at 0.0522 0.9996 0.0038
Ca ×1 at 0.4497 0.4995 0.5058
Tb ×1 at 0.2449 0.2450 0.7478
Tb ×1 at 0.7504 0.7561 0.7501
Tb ×1 at 0.2568 0.7470 0.2467
Tb ×1 at 0.7505 0.2514 0.2513
Bi ×1 at 0.7519 0.7527 0.2522
Bi ×1 at 0.2547 0.2501 0.2475
Bi ×1 at 0.7476 0.2461 0.7527
Bi ×1 at 0.2471 0.7524 0.7474
O ×1 at 0.2570 0.9888 0.6727
O ×1 at 0.6693 0.0101 0.7767
O ×1 at 0.2826 0.0083 0.3072
O ×1 at 0.6779 0.9915 0.2304
O ×1 at 0.9859 0.2090 0.8253
O ×1 at 0.0128 0.1907 0.2131
O ×1 at 0.0099 0.7853 0.8177
O ×1 at 0.9940 0.8135 0.2053
O ×1 at 0.3037 0.1882 0.0078
O ×1 at 0.3079 0.8105 0.9870
O ×1 at 0.6900 0.2836 0.9932
O ×1 at 0.6978 0.7166 0.0122
O ×1 at 0.2186 0.5085 0.8012
O ×1 at 0.8021 0.4906 0.7333
O ×1 at 0.2227 0.4878 0.1786
O ×1 at 0.8211 0.5123 0.2657
O ×1 at 0.5073 0.2993 0.6940
O ×1 at 0.4919 0.3004 0.3045
O ×1 at 0.4882 0.7024 0.7034
O ×1 at 0.5146 0.6987 0.3162
O ×1 at 0.2047 0.3026 0.4880
O ×1 at 0.2049 0.6947 0.5056
O ×1 at 0.8122 0.2018 0.5144
O ×1 at 0.8129 0.7994 0.4917
Volume 143.7 Å³ per formula unit, formation energy -2580 kJ/mol

---

### SrCaYBiO6
Space group F-43m (No. 216), 40 atoms in the conventional cell
Cell: a = 8.404 Å
Sr ×4 at 0.5000 0.0000 0.5000
Ca ×4 at 0.0000 0.0000 0.5000
Y ×4 at 0.2500 0.7500 0.7500
Bi ×4 at 0.2500 0.2500 0.7500
O ×24 at 0.9927 0.2500 0.2500
Volume 148.4 Å³ per formula unit, formation energy -2468 kJ/mol

---

### SrCaYBiO6
Space group P-4n2 (No. 118), 20 atoms in the conventional cell
Cell: a = 5.807 Å, c = 8.469 Å
Sr ×2 at 0.5000 0.0000 0.2500
Ca ×2 at 0.0000 0.5000 0.2500
Y ×2 at 0.0000 0.0000 0.5000
Bi ×2 at 0.0000 0.0000 0.0000
O ×4 at 0.0000 0.0000 0.2433
O ×8 at 0.3148 0.1661 0.9893
Volume 142.8 Å³ per formula unit, formation energy -2566 kJ/mol

---

### CaBi2Ta2O9
Space group C2/m (No. 12), 28 atoms in the conventional cell
Cell: a = 5.502 Å, b = 5.499 Å, c = 12.626 Å, β = 99.63 °
Ca ×2 at 0.5000 0.0000 0.5000
Ta ×4 at 0.0709 0.0000 0.6650
Bi ×4 at 0.2465 0.0000 0.1012
O ×4 at 0.1077 0.0000 0.8165
O ×8 at 0.3039 0.7477 0.6459
O ×4 at 0.5000 0.7473 0.0000
O ×2 at 0.0000 0.0000 0.5000
Volume 188.3 Å³ per formula unit, formation energy -3410 kJ/mol